# Lowest-energy products of mixtures of solids, 0 K (calculated, machine-learned potential)

DyBr3 + MnBr2: no products of lower energy found

TcS2 + IrS2: no products of lower energy found

NiO + UO3: no products of lower energy found

3 As2O5 + 10 Pm = 6 As + 5 Pm2O3
Formation energies (kcal/mol): As2O5 -218.1; Pm 0.0; As 0.0; Pm2O3 -438.4.
ΔE = 6×(0.0) + 5×(-438.4) − 3×(-218.1) − 10×(0.0) ≈ -1538 ± 14 kcal/mol

# Crystal structure (±0.03 eV/atom)

### KDyBr3
Space group Pnma (No. 62), 20 atoms in the conventional cell
Cell: a = 8.132 Å, b = 11.025 Å, c = 7.590 Å
K ×4 at 0.4156 0.7500 0.5316; neighbours 8 Br at 3.24–3.94 Å
Dy ×4 at 0.0000 0.5000 0.5000; neighbours 6 Br at 2.94 Å
Br ×8 at 0.1942 0.5639 0.8137; neighbours 2 Dy at 2.94 Å, 3 K at 3.27–3.94 Å
Br ×4 at 0.5426 0.7500 0.1274; neighbours 2 Dy at 2.94 Å, 2 K at 3.24–3.26 Å
Volume 170.1 Å³ per formula unit, formation energy -1.972 eV/atom

# Crystal structures (±1.2 kcal/mol per atom)

### Dy5Si3C
Space group P6_3/mcm (No. 193), 18 atoms in the conventional cell
Cell: a = 8.382 Å, c = 6.346 Å
Dy ×4 at 0.6667 0.3333 0.0000; neighbours 6 Si at 2.99 Å, 8 Dy at 3.17–3.70 Å
Dy ×6 at 0.7760 0.7760 0.7500; neighbours 2 C at 2.46 Å, 5 Si at 2.98–3.54 Å, 10 Dy at 3.25–3.70 Å
Si ×6 at 0.4101 0.4101 0.7500; neighbours 9 Dy at 2.98–3.54 Å
C ×2 at 0.0000 0.0000 0.0000; neighbours 6 Dy at 2.46 Å
Volume 193.0 Å³ per formula unit, formation energy -149 kcal/mol

---

### MgZn2W2O8
Space group P2 (No. 3), 13 atoms in the conventional cell
Cell: a = 4.882 Å, b = 5.876 Å, c = 5.087 Å, β = 93.19 °
Mg ×1 at 0.0000 0.9205 0.5000; neighbours 6 O at 2.02–2.11 Å
Zn ×1 at 0.0000 0.3756 0.5000; neighbours 4 O at 2.03–2.06 Å
Zn ×1 at 0.5000 0.6147 0.5000; neighbours 4 O at 1.96–2.08 Å
W ×1 at 0.0000 0.8216 0.0000; neighbours 6 O at 1.89–2.16 Å
W ×1 at 0.5000 0.1717 0.0000; neighbours 6 O at 1.87–2.14 Å
O ×2 at 0.7033 0.8968 0.2082; neighbours 2 W at 1.89–2.14 Å, 1 Mg at 2.02 Å
O ×2 at 0.8033 0.0941 0.7753; neighbours 2 W at 1.97–2.16 Å, 1 Mg at 2.02 Å
O ×2 at 0.1529 0.6425 0.2900; neighbours 1 W at 1.93 Å, 2 Zn at 1.96–2.06 Å, 1 Mg at 2.11 Å
O ×2 at 0.3434 0.3677 0.7445; neighbours 1 W at 1.87 Å, 2 Zn at 2.03–2.08 Å
Volume 145.7 Å³ per formula unit, formation energy -584 kcal/mol

---

### Na2Zn3ZrS6O24
Space group P3 (No. 143), 108 atoms in the conventional cell
Cell: a = 8.626 Å, c = 21.996 Å
Na ×1 at 0.0000 0.0000 0.5060; neighbours 6 O at 2.34–2.59 Å
Na ×1 at 0.0000 0.0000 0.0066; neighbours 6 O at 2.34–2.54 Å
Na ×1 at 0.6667 0.3333 0.8282; neighbours 6 O at 2.34–2.50 Å
Na ×1 at 0.6667 0.3333 0.3381; neighbours 6 O at 2.38–2.49 Å
Na ×1 at 0.3333 0.6667 0.1753; neighbours 6 O at 2.31–2.63 Å
Na ×1 at 0.3333 0.6667 0.6634; neighbours 6 O at 2.34–2.49 Å
Zr ×1 at 0.0000 0.0000 0.3557; neighbours 6 O at 2.05 Å
Zr ×1 at 0.0000 0.0000 0.8495; neighbours 6 O at 1.98–2.18 Å
Zr ×1 at 0.3333 0.6667 0.0235; neighbours 6 O at 2.04–2.07 Å
Zn ×1 at 0.0000 0.0000 0.6412; neighbours 6 O at 2.04–2.09 Å
Zn ×1 at 0.0000 0.0000 0.1531; neighbours 6 O at 2.01–2.15 Å
Zn ×1 at 0.6667 0.3333 0.6766; neighbours 6 O at 1.98–2.25 Å
Zn ×1 at 0.6667 0.3333 0.1903; neighbours 6 O at 2.07 Å
Zn ×1 at 0.6667 0.3333 0.9828; neighbours 6 O at 2.01–2.13 Å
Zn ×1 at 0.6667 0.3333 0.4880; neighbours 6 O at 1.99–2.16 Å
Zn ×1 at 0.3333 0.6667 0.5236; neighbours 6 O at 2.07 Å
Zn ×1 at 0.3333 0.6667 0.3191; neighbours 6 O at 2.00–2.16 Å
Zn ×1 at 0.3333 0.6667 0.8084; neighbours 6 O at 2.03–2.08 Å
S ×3 at 0.3001 0.9987 0.2479; neighbours 4 O at 1.45–1.49 Å
S ×3 at 0.3009 0.2991 0.7465; neighbours 4 O at 1.43–1.54 Å
S ×3 at 0.9678 0.3361 0.5847; neighbours 4 O at 1.46–1.47 Å
S ×3 at 0.9531 0.6291 0.0837; neighbours 4 O at 1.44–1.52 Å
S ×3 at 0.6264 0.6609 0.9145; neighbours 4 O at 1.44–1.49 Å
S ×3 at 0.6211 0.9640 0.4172; neighbours 4 O at 1.44–1.52 Å
O ×3 at 0.1928 0.9956 0.3016; neighbours 1 S at 1.49 Å, 1 Zr at 2.06 Å
O ×3 at 0.1995 0.1978 0.8043; neighbours 1 S at 1.54 Å, 1 Zr at 1.98 Å
O ×3 at 0.7942 0.9867 0.6950; neighbours 1 S at 1.43 Å, 1 Zn at 2.09 Å
O ×3 at 0.7813 0.7995 0.1923; neighbours 1 S at 1.46 Å, 1 Zn at 2.01 Å
O ×3 at 0.8879 0.3563 0.6411; neighbours 1 S at 1.47 Å, 1 Zn at 1.98 Å
O ×3 at 0.8739 0.5229 0.1374; neighbours 1 S at 1.44 Å, 1 Zn at 2.07 Å
O ×3 at 0.4580 0.3233 0.0270; neighbours 1 S at 1.46 Å, 1 Zn at 2.01 Å
O ×3 at 0.4716 0.1215 0.5306; neighbours 1 S at 1.46 Å, 1 Zn at 1.99 Å
O ×3 at 0.5342 0.6727 0.9703; neighbours 1 S at 1.49 Å, 1 Zr at 2.07 Å
O ×3 at 0.5402 0.8558 0.4702; neighbours 1 S at 1.44 Å, 1 Zn at 2.08 Å
O ×3 at 0.1201 0.6521 0.3602; neighbours 1 S at 1.46 Å, 1 Zn at 2.00 Å
O ×3 at 0.1307 0.4674 0.8608; neighbours 1 S at 1.44 Å, 1 Zn at 2.08 Å
O ×3 at 0.0101 0.8193 0.4135; neighbours 1 S at 1.52 Å, 1 Zr at 2.05 Å, 1 Na at 2.59 Å
O ×3 at 0.0150 0.1919 0.9169; neighbours 1 S at 1.49 Å, 1 Zr at 2.18 Å, 1 Na at 2.54 Å
O ×3 at 0.9563 0.1596 0.5835; neighbours 1 S at 1.47 Å, 1 Zn at 2.04 Å, 1 Na at 2.34 Å
O ×3 at 0.9701 0.8054 0.0859; neighbours 1 S at 1.45 Å, 1 Zn at 2.15 Å, 1 Na at 2.34 Å
O ×3 at 0.6974 0.1678 0.7496; neighbours 1 S at 1.45 Å, 1 Zn at 2.25 Å, 1 Na at 2.34 Å
O ×3 at 0.7024 0.5324 0.2506; neighbours 1 S at 1.46 Å, 1 Zn at 2.07 Å, 1 Na at 2.49 Å
O ×3 at 0.6421 0.5014 0.9170; neighbours 1 S at 1.45 Å, 1 Zn at 2.13 Å, 1 Na at 2.50 Å
O ×3 at 0.6426 0.1420 0.4202; neighbours 1 S at 1.45 Å, 1 Zn at 2.16 Å, 1 Na at 2.38 Å
O ×3 at 0.3416 0.4841 0.0807; neighbours 1 S at 1.52 Å, 1 Zr at 2.04 Å, 1 Na at 2.63 Å
O ×3 at 0.3207 0.8430 0.5846; neighbours 1 S at 1.47 Å, 1 Zn at 2.07 Å, 1 Na at 2.34 Å
O ×3 at 0.3318 0.8485 0.2518; neighbours 1 S at 1.45 Å, 1 Zn at 2.16 Å, 1 Na at 2.31 Å
O ×3 at 0.3236 0.4780 0.7507; neighbours 1 S at 1.46 Å, 1 Zn at 2.03 Å, 1 Na at 2.49 Å
Volume 472.5 Å³ per formula unit, formation energy -1592 kcal/mol

---

### AlC4NCl2
Space group P2_1 (No. 4), 16 atoms in the conventional cell
Cell: a = 6.571 Å, b = 5.980 Å, c = 8.240 Å, β = 92.46 °
Al ×2 at 0.8403 0.7915 0.7444; neighbours 2 C at 1.96 Å, 2 Cl at 2.12 Å
C ×2 at 0.7064 0.6959 0.5384; neighbours 1 C at 1.26 Å, 1 Al at 1.96 Å
C ×2 at 0.3253 0.1779 0.6133; neighbours 1 N at 1.23 Å, 1 C at 1.26 Å
C ×2 at 0.6729 0.6782 0.0898; neighbours 1 N at 1.23 Å, 1 C at 1.26 Å
C ×2 at 0.7040 0.6953 0.9403; neighbours 1 C at 1.26 Å, 1 Al at 1.97 Å
N ×2 at 0.6514 0.6683 0.2377; neighbours 2 C at 1.23 Å
Cl ×2 at 0.1431 0.6679 0.7560; neighbours 1 Al at 2.12 Å
Cl ×2 at 0.1678 0.6470 0.2553; neighbours 1 Al at 2.13 Å
Volume 161.8 Å³ per formula unit, formation energy 58 kcal/mol

---

### Pt8Sn14Sb11
Space group P1 (No. 1), 33 atoms in the conventional cell
Cell: a = 9.307 Å, b = 9.335 Å, c = 9.382 Å, α = 90.37 °, β = 90.16 °, γ = 90.18 °
Sn ×1 at 0.1517 0.3319 0.9987; neighbours 2 Pt at 2.64 Å, 1 Sn at 2.84 Å, 1 Sb at 2.95 Å
Sn ×1 at 0.6496 0.1706 0.4968; neighbours 2 Pt at 2.63 Å, 1 Sb at 2.84 Å, 1 Sn at 2.89 Å
Sn ×1 at 0.3375 0.8425 0.4968; neighbours 2 Pt at 2.65–2.67 Å, 1 Sb at 2.91 Å, 2 Sn at 3.07–3.14 Å
Sn ×1 at 0.3379 0.9958 0.8477; neighbours 2 Pt at 2.63 Å, 2 Sb at 2.86–2.92 Å, 1 Sn at 3.44 Å
Sn ×1 at 0.6615 0.9962 0.1530; neighbours 2 Pt at 2.65 Å, 2 Sb at 2.89–2.97 Å, 1 Sn at 3.41 Å
Sn ×1 at 0.4933 0.6620 0.8641; neighbours 2 Pt at 2.67–2.71 Å, 3 Sn at 2.89–3.44 Å, 4 Sb at 2.95–3.46 Å
Sn ×1 at 0.4985 0.6508 0.1718; neighbours 2 Pt at 2.62 Å, 1 Sb at 2.85 Å, 1 Sn at 2.89 Å
Sn ×1 at 0.1636 0.4942 0.6526; neighbours 2 Pt at 2.64 Å, 1 Sb at 2.87 Å, 1 Sn at 2.91 Å
Sn ×1 at 0.6667 0.8615 0.4900; neighbours 2 Pt at 2.66–2.72 Å, 5 Sn at 2.89–3.41 Å, 1 Sb at 3.42 Å
Sn ×1 at 0.8511 0.4908 0.6587; neighbours 2 Pt at 2.66–2.68 Å, 2 Sn at 2.91–3.17 Å, 3 Sb at 2.92–3.47 Å
Sn ×1 at 0.5380 0.5798 0.5592; neighbours 4 Sn at 2.96–3.17 Å, 1 Pt at 2.99 Å, 1 Sb at 3.47 Å
Sn ×1 at 0.8464 0.3341 0.9993; neighbours 2 Pt at 2.63 Å, 1 Sn at 2.84 Å, 1 Sb at 2.93 Å
Sn ×1 at 0.9988 0.8495 0.3372; neighbours 2 Pt at 2.62 Å, 2 Sn at 2.83–3.41 Å, 1 Sb at 2.94 Å
Sn ×1 at 0.9963 0.1530 0.3367; neighbours 2 Pt at 2.64–2.65 Å, 1 Sn at 2.83 Å, 1 Sb at 2.98 Å
Sb ×1 at 0.9967 0.8416 0.6504; neighbours 2 Pt at 2.65–2.67 Å, 1 Sb at 2.90 Å, 2 Sn at 2.94–3.42 Å
Sb ×1 at 0.1511 0.6479 0.9958; neighbours 2 Pt at 2.66 Å, 1 Sb at 2.89 Å, 2 Sn at 2.95–3.42 Å
Sb ×1 at 0.8441 0.4974 0.3481; neighbours 2 Pt at 2.64 Å, 1 Sn at 2.92 Å, 1 Sb at 2.93 Å
Sb ×1 at 0.4977 0.3466 0.8422; neighbours 2 Pt at 2.64 Å, 1 Sb at 2.93 Å, 2 Sn at 2.95–3.47 Å
Sb ×1 at 0.8410 0.6482 0.9948; neighbours 2 Pt at 2.65–2.68 Å, 1 Sb at 2.89 Å, 3 Sn at 2.93–3.47 Å
Sb ×1 at 0.6518 0.9939 0.8456; neighbours 2 Pt at 2.65–2.67 Å, 3 Sn at 2.89–3.43 Å
Sb ×1 at 0.3425 0.9951 0.1528; neighbours 2 Pt at 2.65–2.67 Å, 2 Sn at 2.86–2.97 Å
Sb ×1 at 0.4987 0.3456 0.1548; neighbours 2 Pt at 2.62–2.64 Å, 1 Sn at 2.85 Å, 1 Sb at 2.93 Å
Sb ×1 at 0.1590 0.4971 0.3471; neighbours 2 Pt at 2.64 Å, 1 Sn at 2.87 Å, 1 Sb at 2.93 Å
Sb ×1 at 0.3447 0.1540 0.4995; neighbours 2 Pt at 2.64 Å, 2 Sn at 2.84–2.91 Å
Sb ×1 at 0.9966 0.1520 0.6538; neighbours 2 Pt at 2.65 Å, 1 Sb at 2.90 Å, 2 Sn at 2.98–3.44 Å
Pt ×1 at 0.2503 0.2475 0.2497; neighbours 4 Sb at 2.64–2.67 Å, 2 Sn at 2.65 Å
Pt ×1 at 0.2458 0.7476 0.7488; neighbours 4 Sn at 2.63–2.67 Å, 2 Sb at 2.65 Å
Pt ×1 at 0.2497 0.2440 0.7496; neighbours 3 Sn at 2.63 Å, 3 Sb at 2.64–2.66 Å
Pt ×1 at 0.2438 0.7466 0.2462; neighbours 3 Sn at 2.62–2.65 Å, 3 Sb at 2.64–2.66 Å
Pt ×1 at 0.7460 0.2437 0.7514; neighbours 3 Sn at 2.63–2.66 Å, 3 Sb at 2.65 Å
Pt ×1 at 0.7536 0.7447 0.2458; neighbours 4 Sn at 2.62–2.66 Å, 2 Sb at 2.64 Å
Pt ×1 at 0.7466 0.2511 0.2472; neighbours 2 Sb at 2.62–2.64 Å, 4 Sn at 2.63–2.65 Å
Pt ×1 at 0.7444 0.7434 0.7433; neighbours 3 Sb at 2.67 Å, 4 Sn at 2.68–2.99 Å
Volume 815.0 Å³ per formula unit, formation energy -281 kcal/mol

---

### NaV3H6S2O14
Space group C2/c (No. 15), 104 atoms in the conventional cell
Cell: a = 11.888 Å, b = 7.256 Å, c = 12.568 Å, β = 110.63 °
Na ×4 at 0.5000 0.2515 0.2500; neighbours 12 O at 2.72–2.93 Å
V ×8 at 0.2499 0.5000 0.2497; neighbours 6 O at 1.97–2.05 Å
V ×4 at 0.2500 0.2500 0.0000; neighbours 6 O at 1.98–2.05 Å
H ×8 at 0.8424 0.7501 0.3922; neighbours 1 O at 0.97 Å
H ×8 at 0.8423 0.9574 0.5997; neighbours 1 O at 0.98 Å
H ×8 at 0.8426 0.4577 0.0998; neighbours 1 O at 0.98 Å
S ×8 at 0.9670 0.2499 0.4054; neighbours 4 O at 1.46–1.48 Å
O ×8 at 0.5981 0.7499 0.4491; neighbours 1 S at 1.46 Å
O ×8 at 0.4230 0.5837 0.3352; neighbours 1 S at 1.48 Å, 1 V at 2.05 Å, 1 Na at 2.91 Å
O ×8 at 0.4231 0.0838 0.8353; neighbours 1 S at 1.48 Å, 1 V at 2.05 Å, 1 Na at 2.93 Å
O ×8 at 0.9231 0.2498 0.5016; neighbours 1 S at 1.48 Å, 1 V at 2.05 Å, 1 Na at 2.93 Å
O ×8 at 0.6986 0.7499 0.6894; neighbours 1 H at 0.97 Å, 2 V at 1.98 Å, 1 Na at 2.72 Å
O ×8 at 0.6987 0.4398 0.3792; neighbours 1 H at 0.98 Å, 2 V at 1.97 Å, 1 Na at 2.72 Å
O ×8 at 0.1986 0.4397 0.8792; neighbours 1 H at 0.98 Å, 2 V at 1.98 Å, 1 Na at 2.73 Å
Volume 253.7 Å³ per formula unit, formation energy -1091 kcal/mol

---

### Sr2Al3FeO8
Space group P2_1 (No. 4), 28 atoms in the conventional cell
Cell: a = 5.231 Å, b = 8.829 Å, c = 8.427 Å, β = 93.93 °
Sr ×2 at 0.7522 0.9992 0.4876; neighbours 7 O at 2.50–3.00 Å
Sr ×2 at 0.6937 0.9898 0.0326; neighbours 8 O at 2.51–3.18 Å
Al ×2 at 0.2254 0.8381 0.7948; neighbours 4 O at 1.75–1.77 Å
Al ×2 at 0.7175 0.6698 0.7109; neighbours 4 O at 1.75 Å
Al ×2 at 0.3073 0.1643 0.6741; neighbours 4 O at 1.74–1.76 Å
Fe ×2 at 0.2053 0.8255 0.1906; neighbours 4 O at 1.85–1.87 Å
O ×2 at 0.1174 0.3145 0.7328; neighbours 1 Al at 1.75 Å, 1 Fe at 1.85 Å, 2 Sr at 2.60–2.65 Å
O ×2 at 0.3983 0.6478 0.2118; neighbours 1 Al at 1.76 Å, 1 Fe at 1.87 Å, 2 Sr at 2.51–3.00 Å
O ×2 at 0.8403 0.4870 0.3388; neighbours 2 Al at 1.74 Å, 1 Sr at 2.50 Å
O ×2 at 0.1357 0.8947 0.9831; neighbours 1 Al at 1.76 Å, 1 Fe at 1.86 Å, 2 Sr at 2.52–3.04 Å
O ×2 at 0.4486 0.2895 0.1667; neighbours 2 Al at 1.75–1.77 Å, 2 Sr at 2.52–3.18 Å
O ×2 at 0.9456 0.1723 0.2642; neighbours 2 Al at 1.76 Å, 2 Sr at 2.68–2.79 Å
O ×2 at 0.3885 0.2199 0.4840; neighbours 2 Al at 1.75 Å, 2 Sr at 2.59–2.72 Å
O ×2 at 0.4060 0.9866 0.2685; neighbours 1 Al at 1.76 Å, 1 Fe at 1.86 Å, 2 Sr at 2.50–2.57 Å
Volume 194.1 Å³ per formula unit, formation energy -1009 kcal/mol

---

### KMo3Se3
Space group P6_3/m (No. 176), 14 atoms in the conventional cell
Cell: a = 8.976 Å, c = 4.477 Å
K ×2 at 0.6667 0.3333 0.7500; neighbours 9 Se at 3.42 Å
Mo ×6 at 0.1837 0.0316 0.7500; neighbours 4 Se at 2.61–2.69 Å, 6 Mo at 2.65–2.71 Å
Se ×6 at 0.0632 0.6997 0.7500; neighbours 4 Mo at 2.61–2.69 Å, 3 K at 3.42 Å
Volume 156.2 Å³ per formula unit, formation energy -128 kcal/mol